Al2S3 with sulfides of group 12 (computed, from a machine-learned potential, ±4 kcal/mol)

element  reaction               reaction energy per formula unit formed (kcal/mol)  change in volume (%)
Zn       ZnS + Al2S3 → ZnAl2S4  -7                                                  -4.7
Cd       CdS + Al2S3 → CdAl2S4  -5                                                  9.7
Hg       HgS + Al2S3 → HgAl2S4  -4                                                  11.3

In2S3 with sulfides of the alkali metals (±0.09 eV)

element  reaction                 reaction energy per formula unit formed (eV)
Li       Li2S + In2S3 = 2 LiInS2  −0.37
Na       Na2S + In2S3 = 2 NaInS2  −0.59
K        K2S + In2S3 = 2 KInS2    −0.86
Rb       Rb2S + In2S3 = 2 RbInS2  −0.99
Cs       Cs2S + In2S3 = 2 CsInS2  −1.08

MnS with sulfides of the alkali metals (±3 kcal/mol)

- K: reaction K2S + MnS → K2MnS2, energy per formula unit of product -16 kcal/mol
- Rb: reaction Rb2S + MnS → Rb2MnS2, energy per formula unit of product -18 kcal/mol
- Cs: reaction Cs2S + MnS → Cs2MnS2, energy per formula unit of product -19 kcal/mol

Na2S with sulfides of the alkali metals (±0.07 eV)

| element | reaction | reaction energy per formula unit formed (eV) | change in volume (%) |
| --- | --- | --- | --- |
| Li | Li2S + Na2S ⟶ 2 NaLiS | -0.03 | -9.4 |
| K | K2S + Na2S ⟶ 2 KNaS | -0.09 | -12.5 |
| Rb | Rb2S + Na2S ⟶ 2 RbNaS | -0.12 | -10.8 |
| Cs | Cs2S + Na2S ⟶ 2 CsNaS | -0.14 | -4.7 |

EuS with sulfides of group 13 (±0.16 eV)

B: reaction B2S3 + EuS -> EuB2S4; energy per formula unit of product −0.18 eV. Al: reaction Al2S3 + EuS -> EuAl2S4; energy per formula unit of product −0.57 eV. Ga: reaction Ga2S3 + EuS -> EuGa2S4; energy per formula unit of product −0.61 eV. In: reaction In2S3 + EuS -> EuIn2S4; energy per formula unit of product −0.20 eV.

Sb2S3 with sulfides of the alkali metals (±15 kJ/mol)

element: Li, Na, K, Rb, Cs
reaction: 3 Li2S + Sb2S3 = 2 Li3SbS3, 3 Na2S + Sb2S3 = 2 Na3SbS3, 3 K2S + Sb2S3 = 2 K3SbS3, 3 Rb2S + Sb2S3 = 2 Rb3SbS3, 3 Cs2S + Sb2S3 = 2 Cs3SbS3
energy per formula unit of product (kJ/mol): -11, -71, -161, -177, -182
change in volume (%): 4.1, -2.1, -1.6, -0.1, 12.1

Ho2S3 with sulfides of the alkaline earth metals (±4 kcal/mol)

element: Mg, Ca, Sr, Ba
reaction: MgS + Ho2S3 = MgHo2S4, CaS + Ho2S3 = CaHo2S4, SrS + Ho2S3 = SrHo2S4, BaS + Ho2S3 = BaHo2S4
energy per formula unit of product (kcal/mol): 2, 0, -7, -13

Eu2S3 with sulfides of the alkali metals (±2 kcal/mol)

- Na: reaction Na2S + Eu2S3 -> 2 NaEuS2, reaction energy per formula unit formed -12 kcal/mol
- K: reaction K2S + Eu2S3 -> 2 KEuS2, reaction energy per formula unit formed -17 kcal/mol
- Rb: reaction Rb2S + Eu2S3 -> 2 RbEuS2, reaction energy per formula unit formed -17 kcal/mol
- Cs: reaction Cs2S + Eu2S3 -> 2 CsEuS2, reaction energy per formula unit formed -15 kcal/mol